Lowest-energy products of mixtures of solids, 0 K (computed, from a machine-learned potential)

Si3N4 + 3 Li3N → 2 Li2SiN2 + Li5SiN3   -450 ± 60 kJ/mol
MoF6 + 3 Cd → Mo + 3 CdF2   -492 ± 19 kJ/mol

Cr2O3 + Cu: no products of lower energy found
3 VCl5 + 5 Gd -> 3 V + 5 GdCl3   -784 ± 10 kcal/mol
CeF3 + RhF3: no products of lower energy found
Ga2Te3 + 2 Tm -> 2 Ga + Tm2Te3   -140 ± 6 kcal/mol